## KBaSrMnO6 polymorphs (calculated, ±6 kJ/mol)

1) Cm, 150.7 Å³ per formula unit, energy above the lowest 15.2 kJ/mol
   K: 12 O at 2.80–3.44 Å
   Ba: 12 O at 2.71–3.51 Å
   Sr: 6 O at 2.34–2.45 Å
   Mn: 6 O at 1.72–2.03 Å
   O: 1 Mn at 1.72–2.03 Å, 1 Sr at 2.34–2.45 Å, 2 Ba at 2.71–3.51 Å, 2 K at 2.80–3.44 Å
2) Ama2, 148.4 Å³ per formula unit, energy above the lowest 0.0 kJ/mol
   K: 12 O at 2.76–3.32 Å
   Ba: 12 O at 2.70–3.37 Å
   Sr: 6 O at 2.38–2.43 Å
   Mn: 6 O at 1.69–2.05 Å
   O: 1 Mn at 1.69–2.05 Å, 1 Sr at 2.38–2.43 Å, 2 Ba at 2.70–3.37 Å, 2 K at 2.76–3.32 Å

* * *

## Crystal structures (±5 kJ/mol per atom)

### KSr2Si4O10F
Space group P2_1/c (No. 14), 72 atoms in the conventional cell
Cell: a = 11.466 Å, b = 8.401 Å, c = 12.853 Å, β = 123.50 °
K ×4 at 0.6042 0.2179 0.5711; neighbours 8 O at 2.69–3.40 Å, 1 F at 3.21 Å
Sr ×4 at 0.0819 0.7822 0.5410; neighbours 1 F at 2.41 Å, 6 O at 2.49–3.27 Å
Sr ×4 at 0.0665 0.9776 0.7790; neighbours 2 F at 2.39–2.63 Å, 6 O at 2.51–2.95 Å
Si ×4 at 0.6242 0.5336 0.7415; neighbours 4 O at 1.57–1.64 Å
Si ×4 at 0.6916 0.9769 0.9160; neighbours 4 O at 1.58–1.64 Å
Si ×4 at 0.7464 0.8445 0.7312; neighbours 4 O at 1.58–1.64 Å
Si ×4 at 0.7558 0.8774 0.5041; neighbours 4 O at 1.58–1.64 Å
O ×4 at 0.5269 0.9563 0.8623; neighbours 2 Si at 1.62 Å, 1 K at 2.90 Å
O ×4 at 0.7649 0.3741 0.5035; neighbours 1 Si at 1.58 Å, 2 Sr at 2.50–2.52 Å, 1 K at 2.76 Å
O ×4 at 0.7680 0.8166 0.9998; neighbours 2 Si at 1.64 Å, 1 Sr at 2.95 Å
O ×4 at 0.7048 0.9208 0.5971; neighbours 2 Si at 1.64 Å, 2 K at 2.69–3.18 Å
O ×4 at 0.9026 0.7830 0.8118; neighbours 1 Si at 1.58 Å, 3 Sr at 2.55–2.92 Å
O ×4 at 0.9004 0.9577 0.5465; neighbours 1 Si at 1.58 Å, 3 Sr at 2.51–2.58 Å
O ×4 at 0.6258 0.7087 0.6874; neighbours 2 Si at 1.63 Å, 1 K at 2.95 Å
O ×4 at 0.7125 0.9832 0.8001; neighbours 2 Si at 1.63 Å, 1 K at 3.17 Å, 1 Sr at 3.27 Å
O ×4 at 0.6260 0.5616 0.8687; neighbours 2 Si at 1.63 Å, 1 K at 3.40 Å
O ×4 at 0.7469 0.4249 0.7623; neighbours 1 Si at 1.57 Å, 2 Sr at 2.49–2.51 Å, 1 K at 2.70 Å
F ×4 at 0.0705 0.6839 0.7109; neighbours 3 Sr at 2.39–2.63 Å, 1 K at 3.21 Å
Volume 258.1 Å³ per formula unit, formation energy -5741 kJ/mol

### K3BN2
Space group P2_1/c (No. 14), 24 atoms in the conventional cell
Cell: a = 6.428 Å, b = 8.584 Å, c = 8.924 Å, β = 110.93 °
K ×4 at 0.7541 0.0395 0.9923; neighbours 5 N at 2.84–3.57 Å
K ×4 at 0.7431 0.4697 0.8821; neighbours 4 N at 2.82–3.00 Å
K ×4 at 0.2523 0.2980 0.8148; neighbours 4 N at 2.71–2.79 Å
B ×4 at 0.7144 0.1774 0.6787; neighbours 2 N at 1.35 Å
N ×4 at 0.9071 0.0954 0.7260; neighbours 1 B at 1.35 Å, 6 K at 2.71–2.95 Å
N ×4 at 0.5222 0.2600 0.6321; neighbours 1 B at 1.35 Å, 7 K at 2.79–3.57 Å
Volume 115.0 Å³ per formula unit, formation energy -291 kJ/mol

### AgZnLaFeO6
Space group Pc (No. 7), 20 atoms in the conventional cell
Cell: a = 5.141 Å, b = 5.452 Å, c = 9.816 Å, β = 120.14 °
La ×2 at 0.2788 0.8096 0.2540; neighbours 10 O at 2.32–3.38 Å
Zn ×2 at 0.7033 0.3035 0.2414; neighbours 6 O at 2.02–2.33 Å
Fe ×2 at 0.9974 0.2599 0.0028; neighbours 6 O at 1.78–2.11 Å
Ag ×2 at 0.5120 0.2540 0.5038; neighbours 5 O at 1.95–2.60 Å
O ×2 at 0.0345 0.7775 0.6958; neighbours 1 Fe at 1.82 Å, 1 Zn at 2.02 Å, 2 La at 2.50–3.38 Å
O ×2 at 0.7287 0.9419 0.9170; neighbours 1 Ag at 2.01 Å, 1 Fe at 2.11 Å, 1 Zn at 2.13 Å, 2 La at 2.46–3.17 Å
O ×2 at 0.3600 0.9484 0.5601; neighbours 1 Fe at 2.01 Å, 1 Ag at 2.03 Å, 1 Zn at 2.24 Å, 2 La at 2.52–2.92 Å
O ×2 at 0.8982 0.3049 0.8025; neighbours 1 Fe at 1.78 Å, 1 Zn at 2.31 Å, 2 La at 2.32–3.04 Å, 1 Ag at 2.60 Å
O ×2 at 0.3262 0.4847 0.5906; neighbours 1 Ag at 2.01 Å, 1 Fe at 2.02 Å, 1 Zn at 2.10 Å, 1 La at 2.37 Å
O ×2 at 0.6608 0.4751 0.9322; neighbours 1 Fe at 1.91 Å, 1 Ag at 1.95 Å, 1 Zn at 2.33 Å, 1 La at 2.42 Å
Volume 119.0 Å³ per formula unit, formation energy -1570 kJ/mol

### Hg2AsF6
Space group I4_1/amd (No. 141), 36 atoms in the conventional cell, origin choice 2
Cell: a = 5.386 Å, c = 20.928 Å
Hg ×8 at 0.2500 0.2500 0.7500; neighbours 2 Hg at 2.69 Å
As ×4 at 0.5000 0.7500 0.8750; neighbours 6 F at 1.72 Å
F ×16 at 0.7739 0.4761 0.3750; neighbours 1 As at 1.72 Å
F ×8 at 0.5000 0.7500 0.7922; neighbours 1 As at 1.73 Å
Volume 151.8 Å³ per formula unit, formation energy -1604 kJ/mol

### MgFe6O10F2
Space group Cm (No. 8), 38 atoms in the conventional cell
Cell: a = 9.437 Å, b = 5.959 Å, c = 7.376 Å, β = 112.92 °
Mg ×2 at 0.4163 0.5000 0.1248; neighbours 5 O at 1.90–2.18 Å, 1 F at 1.93 Å
Fe ×2 at 0.8542 0.5000 0.8370; neighbours 6 O at 1.88–2.14 Å
Fe ×2 at 0.1383 0.5000 0.6898; neighbours 5 O at 1.74–1.99 Å, 1 F at 2.23 Å
Fe ×2 at 0.8527 0.5000 0.3386; neighbours 5 O at 1.83–1.95 Å, 1 F at 2.25 Å
Fe ×2 at 0.1390 0.5000 0.1844; neighbours 6 O at 1.91–2.10 Å
Fe ×2 at 0.4929 0.5000 0.5083; neighbours 4 O at 1.95 Å, 2 F at 1.99–2.01 Å
Fe ×2 at 0.5793 0.5000 0.9040; neighbours 5 O at 1.81–2.16 Å, 1 F at 2.01 Å
O ×4 at 0.1469 0.1912 0.7023; neighbours 4 Fe at 1.84–2.16 Å
O ×4 at 0.8381 0.1932 0.3190; neighbours 3 Fe at 1.83–2.09 Å, 1 Mg at 2.18 Å
O ×2 at 0.2073 0.5000 0.9457; neighbours 2 Fe at 1.74–2.10 Å, 1 Mg at 1.90 Å
O ×2 at 0.9138 0.5000 0.6211; neighbours 3 Fe at 1.88–1.98 Å
O ×2 at 0.7811 0.5000 0.0673; neighbours 3 Fe at 1.81–2.07 Å
O ×2 at 0.0734 0.5000 0.3992; neighbours 3 Fe at 1.91–1.99 Å
O ×4 at 0.9982 0.2568 0.0056; neighbours 3 Fe at 1.98–2.06 Å, 1 Mg at 2.06 Å
F ×2 at 0.6151 0.5000 0.3409; neighbours 1 Mg at 1.93 Å, 2 Fe at 1.99–2.25 Å
F ×2 at 0.3719 0.5000 0.6796; neighbours 3 Fe at 2.01–2.23 Å
Volume 191.0 Å³ per formula unit, formation energy -3161 kJ/mol

### LiVOF4
Space group P1 (No. 1), 28 atoms in the conventional cell
Cell: a = 4.896 Å, b = 7.951 Å, c = 9.444 Å, α = 73.71 °, β = 89.04 °, γ = 85.68 °
Li ×1 at 0.7777 0.5724 0.7365; neighbours 4 F at 1.85–2.11 Å
Li ×1 at 0.7995 0.7690 0.2704; neighbours 4 F at 1.82–2.00 Å, 1 O at 2.44 Å
Li ×1 at 0.7485 0.9351 0.7356; neighbours 5 F at 1.83–2.04 Å
Li ×1 at 0.4622 0.2077 0.2156; neighbours 5 F at 1.83–2.20 Å
V ×1 at 0.3174 0.9183 0.4905; neighbours 1 O at 1.57 Å, 5 F at 1.79–2.46 Å
V ×1 at 0.5609 0.3633 0.5027; neighbours 1 O at 1.56 Å, 4 F at 1.78–1.85 Å
V ×1 at 0.1129 0.6150 0.9837; neighbours 1 O at 1.57 Å, 4 F at 1.78–1.86 Å
V ×1 at 0.0448 0.1221 0.9771; neighbours 1 O at 1.58 Å, 4 F at 1.74–1.83 Å
O ×1 at 0.1610 0.7790 0.4415; neighbours 1 V at 1.57 Å, 1 Li at 2.44 Å
O ×1 at 0.2623 0.7884 0.9572; neighbours 1 V at 1.57 Å
O ×1 at 0.8943 0.2957 0.9992; neighbours 1 V at 1.58 Å
O ×1 at 0.2451 0.4078 0.5007; neighbours 1 V at 1.56 Å
F ×1 at 0.1042 0.9420 0.6418; neighbours 1 V at 1.80 Å, 1 Li at 1.94 Å
F ×1 at 0.5735 0.7839 0.6255; neighbours 1 V at 1.85 Å, 2 Li at 1.93–2.04 Å
F ×1 at 0.7812 0.6928 0.8847; neighbours 1 V at 1.86 Å, 2 Li at 1.90–2.04 Å
F ×1 at 0.3682 0.1066 0.0732; neighbours 1 V at 1.82 Å, 1 Li at 1.83 Å
F ×1 at 0.1831 0.5510 0.8152; neighbours 1 V at 1.82 Å, 1 Li at 2.11 Å
F ×1 at 0.9543 0.9530 0.1425; neighbours 1 Li at 1.82 Å, 1 V at 1.83 Å
F ×1 at 0.6796 0.5801 0.4208; neighbours 1 V at 1.82 Å, 1 Li at 1.88 Å
F ×1 at 0.6915 0.3815 0.6748; neighbours 1 V at 1.80 Å, 1 Li at 1.85 Å
F ×1 at 0.6473 0.3157 0.3331; neighbours 1 V at 1.78 Å, 1 Li at 1.86 Å
F ×1 at 0.2188 0.1882 0.8106; neighbours 1 V at 1.74 Å
F ×1 at 0.9225 0.6106 0.1484; neighbours 1 V at 1.79 Å, 1 Li at 1.99 Å
F ×1 at 0.5726 0.1215 0.5822; neighbours 2 V at 1.85–2.46 Å, 1 Li at 1.92 Å
F ×1 at 0.7927 0.0354 0.8847; neighbours 1 V at 1.81 Å, 1 Li at 1.83 Å
F ×1 at 0.3539 0.4469 0.0840; neighbours 1 V at 1.78 Å, 1 Li at 2.00 Å
F ×1 at 0.1783 0.1233 0.3725; neighbours 1 V at 1.79 Å, 1 Li at 2.02 Å
F ×1 at 0.6005 0.9454 0.3577; neighbours 1 V at 1.84 Å, 2 Li at 2.00–2.20 Å
Volume 88.0 Å³ per formula unit, formation energy -1911 kJ/mol

* * *

## LiSrL (Pnma), L = As, Sb and Bi (±0.05 eV per atom)

| compound | a (Å) | b (Å) | c (Å) | L–Li distance (Å) | formation energy from the elements (eV per formula unit) |
| --- | --- | --- | --- | --- | --- |
| LiSrAs | 7.596 | 4.487 | 8.003 | 2.66 | -3.57 |
| LiSrSb | 7.983 | 4.783 | 8.410 | 2.83 | -3.35 |
| LiSrBi | 8.093 | 4.854 | 8.538 | 2.87 | -2.98 |